## Crystal structure (computed, from a machine-learned potential, ±0.05 eV/atom)

Ca2AgBi
Space group Fm-3m (No. 225), 16 atoms in the conventional cell
Cell: a = 7.605 Å
Ca ×8 at 0.2500 0.2500 0.2500
Ag ×4 at 0.0000 0.0000 0.0000
Bi ×4 at 0.5000 0.5000 0.5000
Volume 110.0 Å³ per formula unit, formation energy −0.619 eV/atom